# Polymorphs of CaP4O11 (computed, from a machine-learned potential, ±7 meV/atom)

A) P2_1/c, 238.8 Å³ per formula unit, energy above the lowest 0 meV/atom; a = 8.544 Å, b = 12.637 Å, c = 12.070 Å, β = 132.9 °
   Ca: 6 O at 2.27–2.34 Å
   P: 4 O at 1.45–1.63 Å
   O: 1 to 2 P at 1.45–1.63 Å, 0 to 1 Ca at 2.27–2.34 Å
B) Cmce, 241.6 Å³ per formula unit, energy above the lowest 1 meV/atom; a = 12.655 Å, b = 12.101 Å, c = 12.620 Å
   Ca: 6 O at 2.28–2.32 Å
   P: 4 O at 1.45–1.63 Å
   O: 1 to 2 P at 1.45–1.63 Å, 0 to 1 Ca at 2.28–2.32 Å